# Crystal structures (calculated, ±3 kJ/mol per atom)

Rb2ZrO3
Space group Pnma (No. 62), 24 atoms in the conventional cell
Cell: a = 5.880 Å, b = 10.709 Å, c = 7.310 Å
Rb ×8 at 0.7414 0.4131 0.6078
Zr ×4 at 0.7359 0.7500 0.6625
O ×8 at 0.5079 0.3750 0.2403
O ×4 at 0.7038 0.7500 0.4032
Volume 115.1 Å³ per formula unit, formation energy −1571 kJ/mol

Rb2ZrO3
Space group Cmce (No. 64), 48 atoms in the conventional cell
Cell: a = 6.286 Å, b = 12.288 Å, c = 13.456 Å
Rb ×8 at 0.0000 0.0531 0.1351
Rb ×8 at 0.0000 0.1238 0.5764
Zr ×8 at 0.0000 0.2476 0.3362
O ×8 at 0.7500 0.2870 0.2500
O ×8 at 0.0000 0.0948 0.3648
O ×8 at 0.0000 0.3369 0.4528
Volume 129.9 Å³ per formula unit, formation energy −1511 kJ/mol

Rb2Zr2O5
Space group P4/mmm (No. 123), 9 atoms in the conventional cell
Cell: a = 4.057 Å, c = 8.970 Å
Rb ×1 at 0.0000 0.0000 0.0000
Rb ×1 at 0.0000 0.0000 0.5000
Zr ×2 at 0.5000 0.5000 0.2765
O ×4 at 0.5000 0.0000 0.2317
O ×1 at 0.5000 0.5000 0.5000
Volume 147.6 Å³ per formula unit, formation energy −2575 kJ/mol
Same arrangement of atoms: Ba2Ga2O5, K2Rh2O5, Cs2U2O5, Rb2Hf2O5

ReO2
Space group P2_1/c (No. 14), 12 atoms in the conventional cell
Cell: a = 5.492 Å, b = 4.823 Å, c = 5.560 Å, β = 119.33 °
Re ×4 at 0.7669 0.5057 0.2825
O ×4 at 0.8882 0.2888 0.6258
O ×4 at 0.6075 0.8102 0.4100
Volume 32.1 Å³ per formula unit, formation energy −428 kJ/mol

ReO3
Space group P6_322 (No. 182), 8 atoms in the conventional cell
Cell: a = 4.807 Å, c = 4.453 Å
Re ×2 at 0.3333 0.6667 0.2500
O ×6 at 0.0000 0.3698 0.0000
Volume 44.5 Å³ per formula unit, formation energy −584 kJ/mol
Same arrangement of atoms: Ni3N

Re2O7
Space group P2_12_12_1 (No. 19), 72 atoms in the conventional cell
Cell: a = 5.444 Å, b = 12.461 Å, c = 15.094 Å
Re ×4 at 0.5698 0.5240 0.6294
Re ×4 at 0.1717 0.5265 0.3579
Re ×4 at 0.3120 0.7203 0.1359
Re ×4 at 0.0676 0.7339 0.6357
O ×4 at 0.9834 0.5042 0.2643
O ×4 at 0.4700 0.5123 0.9527
O ×4 at 0.5100 0.5554 0.5222
O ×4 at 0.0696 0.5474 0.8454
O ×4 at 0.7385 0.5829 0.1205
O ×4 at 0.2271 0.5827 0.1287
O ×4 at 0.2685 0.6283 0.6625
O ×4 at 0.7701 0.6276 0.6616
O ×4 at 0.7565 0.6578 0.3646
O ×4 at 0.2647 0.6629 0.3611
O ×4 at 0.5506 0.7091 0.8466
O ×4 at 0.0160 0.7132 0.5265
O ×4 at 0.9431 0.7357 0.9594
O ×4 at 0.5087 0.7427 0.2269
Volume 128.0 Å³ per formula unit, formation energy −1287 kJ/mol

Re2O7
Space group Cmc2_1 (No. 36), 36 atoms in the conventional cell
Cell: a = 14.798 Å, b = 6.609 Å, c = 5.307 Å
Re ×8 at 0.6135 0.2226 0.8226
O ×8 at 0.7889 0.8033 0.6890
O ×8 at 0.9025 0.8688 0.0819
O ×8 at 0.8773 0.4816 0.9436
O ×4 at 0.0000 0.7559 0.6622
Volume 129.8 Å³ per formula unit, formation energy −1243 kJ/mol

Re2O7
Space group C2 (No. 5), 36 atoms in the conventional cell
Cell: a = 12.305 Å, b = 7.179 Å, c = 7.144 Å, β = 123.73 °
Re ×2 at 0.5000 0.2550 0.0000
Re ×4 at 0.2591 0.4798 0.0335
Re ×2 at 0.0000 0.7053 0.5000
O ×4 at 0.8589 0.2477 0.5456
O ×4 at 0.3757 0.4299 0.3262
O ×4 at 0.1263 0.9444 0.0538
O ×4 at 0.0537 0.7423 0.3089
O ×4 at 0.8719 0.5530 0.3127
O ×4 at 0.1940 0.2456 0.9532
O ×4 at 0.8719 0.5703 0.9439
Volume 131.2 Å³ per formula unit, formation energy −836 kJ/mol